Relaxed crystal structures (calculated, ±6 kJ/mol per atom)

### Pr3Ga
Space group Pm-3m (No. 221), 4 atoms in the conventional cell
Cell: a = 4.778 Å
Pr ×3 at 0.0000 0.5000 0.5000
Ga ×1 at 0.0000 0.0000 0.0000
Volume 109.1 Å³ per formula unit, formation energy −122 kJ/mol

---

### Pr7Pt3
Space group P6_3mc (No. 186), 20 atoms in the conventional cell
Cell: a = 10.122 Å, c = 6.317 Å
Pr ×2 at 0.6667 0.3333 0.5487
Pr ×6 at 0.8738 0.7477 0.7581
Pr ×6 at 0.4624 0.9248 0.5501
Pt ×6 at 0.1893 0.3785 0.8113
Volume 280.3 Å³ per formula unit, formation energy −701 kJ/mol

---

### TbFe10Si2
Space group Immm (No. 71), 26 atoms in the conventional cell
Cell: a = 4.744 Å, b = 8.318 Å, c = 8.390 Å
Tb ×2 at 0.5000 0.5000 0.0000
Fe ×4 at 0.0000 0.0000 0.1394
Fe ×4 at 0.5000 0.1445 0.0000
Fe ×4 at 0.0000 0.7123 0.0000
Fe ×8 at 0.2500 0.2500 0.2500
Si ×4 at 0.5000 0.0000 0.7328
Volume 165.6 Å³ per formula unit, formation energy −237 kJ/mol

---

### ThH4C4O10
Space group C2/c (No. 15), 76 atoms in the conventional cell
Cell: a = 10.134 Å, b = 8.626 Å, c = 9.580 Å, β = 91.18 °
Th ×4 at 0.5000 0.2544 0.7500
H ×8 at 0.7879 0.1306 0.7305
H ×8 at 0.3006 0.7565 0.8506
C ×8 at 0.0669 0.9682 0.4764
C ×8 at 0.5508 0.9540 0.5434
O ×8 at 0.7438 0.2163 0.7763
O ×8 at 0.5924 0.0165 0.6530
O ×8 at 0.4163 0.1759 0.5026
O ×8 at 0.8941 0.9834 0.6401
O ×8 at 0.1247 0.8758 0.5558
Volume 209.3 Å³ per formula unit, formation energy −3073 kJ/mol

---

### DyMnB4
Space group Pbam (No. 55), 24 atoms in the conventional cell
Cell: a = 5.894 Å, b = 11.397 Å, c = 3.395 Å
Dy ×4 at 0.1256 0.8495 0.0000
Mn ×4 at 0.1275 0.5839 0.0000
B ×4 at 0.2816 0.6840 0.5000
B ×4 at 0.3621 0.5321 0.5000
B ×4 at 0.3873 0.9535 0.5000
B ×4 at 0.4749 0.8089 0.5000
Volume 57.0 Å³ per formula unit, formation energy −397 kJ/mol

---

### CdV2O10
Space group Cc (No. 9), 52 atoms in the conventional cell
Cell: a = 13.990 Å, b = 8.400 Å, c = 7.002 Å, β = 104.94 °
V ×4 at 0.8420 0.4581 0.4815
V ×4 at 0.6587 0.4753 0.1324
Cd ×4 at 0.0019 0.2502 0.2947
O ×4 at 0.8887 0.2819 0.4544
O ×4 at 0.9362 0.4182 0.0665
O ×4 at 0.6952 0.4390 0.4076
O ×4 at 0.8001 0.5362 0.2213
O ×4 at 0.1287 0.2062 0.5440
O ×4 at 0.0561 0.0779 0.1183
O ×4 at 0.3253 0.6046 0.8983
O ×4 at 0.1606 0.3980 0.0246
O ×4 at 0.3723 0.4382 0.2854
O ×4 at 0.1081 0.5595 0.3682
Volume 198.8 Å³ per formula unit, formation energy −1815 kJ/mol

---

Relaxed crystal structures (±0.05 eV/atom)

Ca2NiIrO6
Space group P2_1/c (No. 14), 20 atoms in the conventional cell
Cell: a = 5.338 Å, b = 5.520 Å, c = 9.267 Å, β = 124.88 °
Ca ×4 at 0.2342 0.9415 0.7486
Ni ×2 at 0.0000 0.5000 0.5000
Ir ×2 at 0.5000 0.5000 0.0000
O ×4 at 0.6513 0.4734 0.2439
O ×4 at 0.8389 0.1945 0.5456
O ×4 at 0.2607 0.2107 0.9508
Volume 112.0 Å³ per formula unit, formation energy -1.906 eV/atom

TbGa3
Space group P6_3/mmc (No. 194), 8 atoms in the conventional cell
Cell: a = 6.221 Å, c = 4.501 Å
Tb ×2 at 0.3333 0.6667 0.7500
Ga ×6 at 0.1483 0.2967 0.2500
Volume 75.4 Å³ per formula unit, formation energy -0.632 eV/atom